Crystal structures of FeCl3 (computed, ±0.6 kcal/mol)

1) C2/m, 91.5 Å³ per formula unit, relative energy 5.0 kcal/mol; a = 15.153 Å, b = 3.447 Å, c = 7.231 Å, β = 104.2 °
   Fe: 6 Cl at 2.14–2.71 Å
   Cl: 1 to 3 Fe at 2.14–2.71 Å

2) P1, 107.0 Å³ per formula unit, relative energy 7.8 kcal/mol; a = 3.680 Å, b = 6.899 Å, c = 9.211 Å, α = 73.2 °, β = 78.5 °, γ = 74.7 °
   Fe: 4 Cl at 2.13–2.31 Å
   Cl: 1 to 2 Fe at 2.13–2.31 Å

3) P-3, 90.7 Å³ per formula unit, relative energy 0.0 kcal/mol; a = 6.036 Å, c = 68.982 Å
   Fe: 6 Cl at 2.37 Å
   Cl: 2 Fe at 2.37 Å

4) R-3, 90.8 Å³ per formula unit, relative energy 0.0 kcal/mol; a = 6.040 Å, c = 17.249 Å
   Fe: 6 Cl at 2.37 Å
   Cl: 2 Fe at 2.37 Å

5) P312, 90.9 Å³ per formula unit, relative energy 0.1 kcal/mol; a = 6.032 Å, c = 17.312 Å
   Fe: 6 Cl at 2.37 Å
   Cl: 2 Fe at 2.37 Å

* * *

Crystal structures of FeCo (±1.3 kJ/mol)

A) Pm-3m, 22.8 Å³ per formula unit, relative energy 0.0 kJ/mol
   Fe: 8 Co at 2.46 Å, 6 Fe at 2.84 Å
   Co: 8 Fe at 2.46 Å, 6 Co at 2.84 Å
B) Cmmm, 22.7 Å³ per formula unit, relative energy 11.5 kJ/mol
   Fe: 8 Co at 2.44–2.83 Å, 6 Fe at 2.46–2.82 Å
   Co: 8 Fe at 2.44–2.83 Å, 6 Co at 2.46–2.82 Å

* * *

Crystal structures of FeCo3 (±3 kJ/mol)

A) Pm-3m, 44.1 Å³ per formula unit, relative energy 0.0 kJ/mol
   Fe: 12 Co at 2.50 Å, 6 Fe at 3.53 Å
   Co: 4 Fe at 2.50 Å, 8 Co at 2.50 Å
B) P4/mmm, 44.1 Å³ per formula unit, relative energy 4.9 kJ/mol
   Fe: 8 Fe at 2.50–3.53 Å, 8 Co at 2.54 Å
   Co: 9 Co at 2.47–3.44 Å, 4 Fe at 2.54 Å
   Co: 12 Co at 2.47–2.50 Å

* * *

Crystal structures of FeCoAl2 (±7 meV/atom)

A) Fm-3m, 46.7 Å³ per formula unit, energy above the lowest 0 meV/atom; a = 5.716 Å
   Al (0.750, 0.750, 0.750): 4 Co at 2.48 Å, 4 Fe at 2.48 Å, 6 Al at 2.86 Å
   Fe (0.500, 0.500, 0.000): 8 Al at 2.48 Å, 6 Co at 2.86 Å
   Co (0.500, 0.500, 0.500): 8 Al at 2.48 Å, 6 Fe at 2.86 Å

B) P4/mmm, 46.8 Å³ per formula unit, energy above the lowest 2 meV/atom; a = 2.853 Å, c = 5.755 Å
   Al (0.000, 0.000, 0.751): 4 Co at 2.48 Å, 4 Fe at 2.48 Å, 6 Al at 2.85–2.88 Å
   Fe (0.500, 0.500, 0.500): 8 Al at 2.48 Å, 4 Fe at 2.85 Å, 2 Co at 2.88 Å
   Co (0.500, 0.500, 0.000): 8 Al at 2.48 Å, 4 Co at 2.85 Å, 2 Fe at 2.88 Å